## Crystal structures (computed, machine-learned potential, ±0.03 eV/atom)

### CsSO3F
Space group P2_1/c (No. 14), 24 atoms in the conventional cell
Cell: a = 7.837 Å, b = 7.785 Å, c = 8.019 Å, β = 118.53 °
Cs ×4 at 0.7659 0.6107 0.7569; neighbours 9 O at 3.08–3.39 Å, 3 F at 3.26–3.51 Å
S ×4 at 0.2410 0.5930 0.7355; neighbours 3 O at 1.44 Å, 1 F at 1.60 Å
O ×4 at 0.6606 0.4994 0.3488; neighbours 1 S at 1.44 Å, 3 Cs at 3.09–3.32 Å
O ×4 at 0.9034 0.2859 0.3853; neighbours 1 S at 1.44 Å, 3 Cs at 3.12–3.39 Å
O ×4 at 0.8119 0.5093 0.1472; neighbours 1 S at 1.44 Å, 3 Cs at 3.08–3.16 Å
F ×4 at 0.4083 0.7858 0.3849; neighbours 1 S at 1.60 Å, 3 Cs at 3.26–3.51 Å
Volume 107.5 Å³ per formula unit, formation energy -2.071 eV/atom

### Mg3C2O7
Space group I-42m (No. 121), 48 atoms in the conventional cell
Cell: a = 8.799 Å, c = 8.052 Å
Mg ×8 at 0.0000 0.2828 0.5000; neighbours 5 O at 1.91–2.08 Å
Mg ×4 at 0.0000 0.5000 0.7500; neighbours 6 O at 2.01–2.09 Å
C ×8 at 0.7436 0.7436 0.7233; neighbours 3 O at 1.27–1.30 Å
O ×16 at 0.7964 0.6187 0.7772; neighbours 1 C at 1.27 Å, 2 Mg at 2.08 Å
O ×8 at 0.8182 0.8182 0.6094; neighbours 1 C at 1.30 Å, 2 Mg at 2.03 Å
O ×4 at 0.0000 0.5000 0.0000; neighbours 4 Mg at 1.91–2.01 Å
Volume 155.8 Å³ per formula unit, formation energy -2.346 eV/atom

### ZnGaFeO4
Space group Imma (No. 74), 28 atoms in the conventional cell
Cell: a = 5.905 Å, b = 5.910 Å, c = 8.373 Å
Zn ×4 at 0.0000 0.2500 0.8758; neighbours 4 O at 1.97 Å
Ga ×4 at 0.7500 0.7500 0.7500; neighbours 6 O at 1.99 Å
Fe ×4 at 0.0000 0.0000 0.5000; neighbours 6 O at 2.01 Å
O ×8 at 0.2302 0.7500 0.5132; neighbours 1 Zn at 1.97 Å, 1 Ga at 1.99 Å, 2 Fe at 2.01 Å
O ×8 at 0.0000 0.5246 0.7406; neighbours 1 Zn at 1.98 Å, 2 Ga at 1.99 Å, 1 Fe at 2.02 Å
Volume 73.0 Å³ per formula unit, formation energy -1.976 eV/atom

## Crystal structures (±0.05 eV per atom)

MgSi2
Space group Cm (No. 8), 24 atoms in the conventional cell
Cell: a = 16.694 Å, b = 3.701 Å, c = 7.200 Å, β = 90.14 °
Mg ×2 at 0.4904 0.5000 0.0089; neighbours 7 Si at 2.78–3.06 Å, 3 Mg at 3.16–3.33 Å
Mg ×2 at 0.2045 0.5000 0.6138; neighbours 7 Si at 2.68–2.89 Å, 2 Mg at 3.12 Å
Mg ×2 at 0.4652 0.0000 0.3590; neighbours 6 Si at 2.67–3.03 Å, 2 Mg at 3.16 Å
Mg ×2 at 0.1887 0.0000 0.9611; neighbours 6 Si at 2.77–2.90 Å, 3 Mg at 3.12–3.33 Å
Si ×2 at 0.0821 0.0000 0.6553; neighbours 3 Si at 2.36–2.43 Å, 4 Mg at 2.77–2.97 Å
Si ×2 at 0.3483 0.5000 0.2160; neighbours 3 Si at 2.40–2.46 Å, 3 Mg at 2.81–2.88 Å
Si ×2 at 0.3154 0.5000 0.8828; neighbours 3 Si at 2.40–2.46 Å, 4 Mg at 2.68–3.06 Å
Si ×2 at 0.1418 0.0000 0.3484; neighbours 4 Si at 2.38–2.47 Å, 3 Mg at 2.86–2.90 Å
Si ×2 at 0.1012 0.5000 0.1619; neighbours 2 Si at 2.38 Å, 5 Mg at 2.68–2.84 Å
Si ×2 at 0.3559 0.0000 0.6938; neighbours 4 Si at 2.40–2.53 Å, 1 Mg at 3.03 Å
Si ×2 at 0.2894 0.0000 0.3776; neighbours 4 Si at 2.40–2.53 Å, 3 Mg at 2.89–2.94 Å
Si ×2 at 0.4994 0.0000 0.7211; neighbours 3 Si at 2.36–2.40 Å, 3 Mg at 2.67–2.78 Å
Volume 55.6 Å³ per formula unit, formation energy 0.38 eV per formula unit

---

LiFeP4O12
Space group P2_1 (No. 4), 36 atoms in the conventional cell
Cell: a = 5.133 Å, b = 13.184 Å, c = 7.136 Å, β = 98.74 °
Li ×2 at 0.8582 0.5456 0.3788; neighbours 3 O at 1.82–2.09 Å
Fe ×2 at 0.9818 0.2206 0.9134; neighbours 6 O at 1.95–2.04 Å
P ×2 at 0.3507 0.1877 0.3189; neighbours 4 O at 1.46–1.61 Å
P ×2 at 0.4875 0.5840 0.0055; neighbours 4 O at 1.49–1.57 Å
P ×2 at 0.5234 0.8660 0.1202; neighbours 4 O at 1.48–1.57 Å
P ×2 at 0.2872 0.8316 0.4644; neighbours 4 O at 1.46–1.62 Å
O ×2 at 0.1074 0.2135 0.1850; neighbours 1 P at 1.49 Å, 1 Fe at 1.95 Å
O ×2 at 0.5171 0.3821 0.6675; neighbours 2 P at 1.57–1.62 Å
O ×2 at 0.5062 0.2910 0.3637; neighbours 2 P at 1.59 Å
O ×2 at 0.5458 0.1276 0.2012; neighbours 2 P at 1.57–1.61 Å
O ×2 at 0.5639 0.4698 0.9790; neighbours 2 P at 1.57 Å
O ×2 at 0.6721 0.6304 0.5094; neighbours 1 P at 1.46 Å, 1 Li at 1.82 Å
O ×2 at 0.7262 0.6261 0.1295; neighbours 1 P at 1.50 Å, 1 Fe at 2.01 Å, 1 Li at 2.09 Å
O ×2 at 0.6704 0.2910 0.9736; neighbours 1 P at 1.49 Å, 1 Fe at 1.95 Å
O ×2 at 0.8055 0.8469 0.1081; neighbours 1 P at 1.48 Å, 1 Fe at 2.01 Å
O ×2 at 0.7684 0.0905 0.9217; neighbours 1 P at 1.49 Å, 1 Fe at 2.04 Å
O ×2 at 0.8468 0.2423 0.6397; neighbours 1 P at 1.50 Å, 1 Fe at 1.99 Å
O ×2 at 0.8669 0.4124 0.4640; neighbours 1 P at 1.46 Å, 1 Li at 1.86 Å
Volume 238.6 Å³ per formula unit, formation energy -42.51 eV per formula unit

---

Sr21Hg109
Space group P1 (No. 1), 130 atoms in the conventional cell
Cell: a = 9.784 Å, b = 13.558 Å, c = 23.478 Å, α = 90.01 °, β = 90.00 °, γ = 90.01 °
Sr: neighbours 14 to 16 Hg at 3.27–3.59 Å, 0 to 2 Sr at 3.96–4.87 Å
Hg: neighbours 5 to 9 Hg at 2.84–3.30 Å, 0 to 4 Sr at 3.27–3.59 Å
Volume 3114.4 Å³ per formula unit, formation energy -47.06 eV per formula unit

---

CoI2O6
Space group Pbcn (No. 60), 36 atoms in the conventional cell
Cell: a = 14.391 Å, b = 6.828 Å, c = 5.195 Å
Co ×4 at 0.5000 0.6276 0.7500; neighbours 6 O at 2.06–2.10 Å
I ×8 at 0.3523 0.7861 0.2419; neighbours 3 O at 1.79–1.84 Å
O ×8 at 0.4204 0.4010 0.9137; neighbours 1 I at 1.84 Å, 2 Co at 2.10 Å
O ×8 at 0.4214 0.8265 0.9531; neighbours 1 I at 1.82 Å, 1 Co at 2.06 Å
O ×8 at 0.2401 0.1355 0.1254; neighbours 1 I at 1.79 Å
Volume 127.6 Å³ per formula unit, formation energy -5.01 eV per formula unit

---

LiBiB2O5
Space group P2_1/c (No. 14), 72 atoms in the conventional cell
Cell: a = 12.725 Å, b = 11.101 Å, c = 5.365 Å, β = 101.66 °
Li ×4 at 0.2178 0.3573 0.9720; neighbours 6 O at 1.97–2.40 Å
Li ×4 at 0.2796 0.8543 0.0068; neighbours 6 O at 1.99–2.42 Å
Bi ×4 at 0.1199 0.6072 0.0032; neighbours 8 O at 2.27–2.78 Å
Bi ×4 at 0.3816 0.1101 0.0792; neighbours 8 O at 2.28–2.75 Å
B ×4 at 0.0051 0.3711 0.6302; neighbours 3 O at 1.35–1.40 Å
B ×4 at 0.1606 0.1149 0.9407; neighbours 3 O at 1.36–1.39 Å
B ×4 at 0.3366 0.6179 0.0009; neighbours 3 O at 1.36–1.41 Å
B ×4 at 0.5084 0.3693 0.2010; neighbours 3 O at 1.35–1.39 Å
O ×4 at 0.0580 0.4009 0.8664; neighbours 1 B at 1.35 Å, 1 Li at 2.06 Å, 2 Bi at 2.48–2.50 Å
O ×4 at 0.0497 0.1118 0.9153; neighbours 2 B at 1.39 Å, 1 Bi at 2.78 Å
O ×4 at 0.0986 0.8280 0.9049; neighbours 1 B at 1.38 Å, 1 Li at 2.28 Å, 2 Bi at 2.34–2.51 Å
O ×4 at 0.2134 0.0407 0.8010; neighbours 1 B at 1.38 Å, 2 Li at 2.11–2.42 Å, 2 Bi at 2.43–2.47 Å
O ×4 at 0.2796 0.5375 0.8358; neighbours 1 B at 1.36 Å, 2 Li at 2.14–2.32 Å, 2 Bi at 2.50–2.64 Å
O ×4 at 0.2201 0.1921 0.1083; neighbours 1 B at 1.36 Å, 2 Li at 1.97–2.03 Å, 1 Bi at 2.28 Å
O ×4 at 0.2851 0.6879 0.1484; neighbours 1 B at 1.37 Å, 2 Li at 1.99 Å, 1 Bi at 2.27 Å
O ×4 at 0.4029 0.3338 0.1747; neighbours 1 B at 1.38 Å, 2 Bi at 2.33–2.54 Å, 1 Li at 2.40 Å
O ×4 at 0.4477 0.6338 0.0170; neighbours 2 B at 1.39–1.41 Å, 1 Bi at 2.75 Å
O ×4 at 0.4366 0.9076 0.0704; neighbours 1 B at 1.35 Å, 1 Li at 2.05 Å, 2 Bi at 2.36–2.60 Å
Volume 92.8 Å³ per formula unit, formation energy -20.07 eV per formula unit

---

InI3O9
Space group R-3 (No. 148), 78 atoms in the conventional cell
Cell: a = 9.714 Å, c = 14.087 Å
In ×6 at 0.0000 0.0000 0.1765; neighbours 6 O at 2.13–2.15 Å
I ×18 at 0.7008 0.7047 0.5812; neighbours 3 O at 1.81–1.82 Å
O ×18 at 0.2757 0.0291 0.4569; neighbours 1 I at 1.81 Å
O ×18 at 0.8148 0.8449 0.2725; neighbours 1 I at 1.82 Å, 1 In at 2.15 Å
O ×18 at 0.5121 0.3789 0.4246; neighbours 1 I at 1.81 Å, 1 In at 2.13 Å
Volume 191.9 Å³ per formula unit, formation energy -8.42 eV per formula unit